# Lowest-energy products of mixtures of solids, 0 K (calculated)

GeS2 + As2S3: no products of lower energy found
HgF2 + Ba -> Hg + BaF2   -768 ± 8 kJ/mol
V2O5 + 5 Mg -> 2 V + 5 MgO   -1449 ± 20 kJ/mol
CrN + ScN: no products of lower energy found
Rb2Te + RuTe2: no products of lower energy found
SrF2 + Cu: no products of lower energy found
DyI3 + ErI3: no products of lower energy found
Ge3N4 + 4 Pr -> 3 Ge + 4 PrN   -1073 ± 90 kJ/mol
3 MnTe + 2 Pr -> 3 Mn + Pr2Te3   -488 ± 30 kJ/mol
Er2O3 + 2 Sc -> 2 Er + Sc2O3   -23 ± 13 kJ/mol

---

# Reaction energies between solids at 0 K

2 GeS2 + Na2S = Na2Ge2S5   -24 ± 5 kcal/mol
Au2O3 + 3 Na2O = 2 Na3AuO3   -88 ± 5 kcal/mol
3 SbF5 + CsF = CsSb3F16   -60 ± 3 kcal/mol
2 KF + NdF3 = K2NdF5   -4 ± 1.3 kcal/mol
2 CdO + Rb2O = Rb2Cd2O3   -13 ± 3 kcal/mol
ZrSe2 + BaSe = BaZrSe3   -7 ± 3 kcal/mol
B2O3 + Yb2O3 = 2 YbBO3   -30 ± 4 kcal/mol
Li3N + 2 Ge3N4 = 3 LiGe2N3   -93 ± 14 kcal/mol
YCl3 + 3 AgCl = Ag3YCl6   3 ± 1.7 kcal/mol
SiO2 + Gd2O3 = Gd2SiO5   -21 ± 3 kcal/mol